Crystal structure (computed, ±0.05 eV per atom)

Eu16Sb11
Space group P-42_1m (No. 113), 54 atoms in the conventional cell
Cell: a = 12.621 Å, c = 11.661 Å
Eu ×8 at 0.7915 0.9116 0.9984; neighbours 6 Sb at 3.31–3.50 Å, 9 Eu at 3.62–4.55 Å
Eu ×4 at 0.6329 0.8671 0.5000; neighbours 4 Sb at 3.14–3.25 Å, 11 Eu at 3.94–4.74 Å
Eu ×2 at 0.5000 0.0000 0.1479; neighbours 4 Sb at 3.16–3.32 Å, 11 Eu at 4.18–4.74 Å
Eu ×8 at 0.9254 0.7916 0.2908; neighbours 6 Sb at 3.20–3.71 Å, 9 Eu at 3.86–4.61 Å
Eu ×2 at 0.5000 0.0000 0.7897; neighbours 6 Sb at 3.23–3.94 Å, 11 Eu at 3.91–4.55 Å
Eu ×8 at 0.5689 0.2976 0.3137; neighbours 5 Sb at 3.24–3.52 Å, 9 Eu at 3.86–4.61 Å
Sb ×4 at 0.6675 0.8325 0.2360; neighbours 8 Eu at 3.14–3.52 Å
Sb ×4 at 0.8560 0.6440 0.0319; neighbours 8 Eu at 3.31–3.66 Å
Sb ×4 at 0.6802 0.8198 0.7616; neighbours 8 Eu at 3.17–3.56 Å
Sb ×4 at 0.8755 0.6245 0.4896; neighbours 7 Eu at 3.20–3.94 Å
Sb ×4 at 0.5000 0.5000 0.1472; neighbours 8 Eu at 3.26–3.34 Å
Sb ×2 at 0.5000 0.5000 0.5000; neighbours 8 Eu at 3.46–3.71 Å
Volume 928.7 Å³ per formula unit, formation energy -32.91 eV per formula unit